LiV6O7F5 polymorphs (calculated, machine-learned potential, ±3 kcal/mol)

a) Pc, 198.7 Å³ per formula unit, energy above the lowest 14.2 kcal/mol
   Li: 1 F at 1.81 Å, 3 O at 1.85–1.88 Å
   V: 3 to 4 O at 1.86–2.02 Å, 2 to 3 F at 2.01–2.31 Å
   O: 0 to 1 Li at 1.85–1.88 Å, 3 V at 1.86–2.02 Å
   F: 3 V at 2.01–2.31 Å, 0 to 1 Li at 1.81 Å
b) P1, 198.3 Å³ per formula unit, energy above the lowest 15.6 kcal/mol
   Li: 2 F at 1.79–2.30 Å, 3 O at 1.84–1.93 Å
   V: 3 to 4 O at 1.84–2.05 Å, 2 to 3 F at 2.01–2.34 Å
   O: 0 to 1 Li at 1.84–1.93 Å, 3 V at 1.84–2.05 Å
   F: 3 V at 2.01–2.34 Å, 0 to 1 Li at 1.79–2.30 Å
c) P1, 190.6 Å³ per formula unit, energy above the lowest 0.0 kcal/mol
   Li: 5 F at 1.91–2.05 Å, 1 O at 2.03 Å
   V: 4 to 5 O at 1.91–2.18 Å, 1 to 2 F at 2.01–2.52 Å
   O: 3 to 4 V at 1.91–2.18 Å, 0 to 1 Li at 2.03 Å
   F: 1 Li at 1.91–2.05 Å, 2 to 3 V at 2.01–2.52 Å
d) P1, 198.3 Å³ per formula unit, energy above the lowest 18.6 kcal/mol
   Li: 3 O at 1.81–1.84 Å, 1 F at 1.84 Å
   V: 2 to 4 O at 1.86–2.10 Å, 2 to 4 F at 1.99–2.22 Å, 0 to 1 V at 2.86 Å
   O: 3 V at 1.86–2.10 Å, 0 to 1 Li at 1.81–1.84 Å
   F: 0 to 1 Li at 1.84 Å, 3 V at 1.99–2.22 Å